Polymorphs of FeCoPt2 (computed, ±7 meV/atom)

A) P4/mmm, 53.6 Å³ per formula unit, relative energy 0 meV/atom; a = 2.690 Å, c = 7.402 Å
   Fe (0.500, 0.500, 0.500): 8 Pt at 2.67 Å, 4 Fe at 2.69 Å
   Co (0.500, 0.500, 0.000): 8 Pt at 2.64 Å, 4 Co at 2.69 Å
   Pt (0.000, 0.000, 0.753): 4 Co at 2.64 Å, 4 Fe at 2.67 Å, 4 Pt at 2.69 Å
B) R3m, 53.8 Å³ per formula unit, relative energy 147 meV/atom; a = 2.704 Å, c = 25.461 Å
   Fe (0.000, 0.000, 0.745): 3 Co at 2.45 Å, 3 Pt at 2.61 Å, 6 Fe at 2.70 Å
   Co (0.333, 0.667, 0.671): 3 Fe at 2.45 Å, 3 Pt at 2.62 Å, 6 Co at 2.70 Å
   Pt (0.667, 0.333, 0.828): 3 Fe at 2.61 Å, 9 Pt at 2.70–2.86 Å
   Pt (0.333, 0.667, 0.922): 3 Co at 2.62 Å, 9 Pt at 2.70–2.86 Å

Polymorphs of FeCoSn

A) P3m1, 43.4 Å³ per formula unit, relative energy 136 meV/atom; a = 4.171 Å, c = 2.883 Å
   Fe (0.667, 0.333, 0.624): 6 Co at 2.53–3.19 Å, 6 Sn at 2.67–2.96 Å, 2 Fe at 2.88 Å
   Co (0.333, 0.667, 0.350): 6 Fe at 2.53–3.19 Å, 6 Sn at 2.58–3.10 Å, 2 Co at 2.88 Å
   Sn (0.000, 0.000, 0.026): 6 Co at 2.58–3.10 Å, 6 Fe at 2.67–2.96 Å, 2 Sn at 2.88 Å
B) P-3m1, 42.2 Å³ per formula unit, relative energy 102 meV/atom; a = 4.239 Å, c = 5.419 Å
   Fe (0.333, 0.667, 0.163): 5 Sn at 2.58–2.83 Å, 6 Co at 2.60–3.05 Å, 3 Fe at 3.02 Å
   Co (0.000, 0.000, 0.500): 6 Sn at 2.65 Å, 2 Co at 2.71 Å, 6 Fe at 3.05 Å
   Co (0.000, 0.000, 0.000): 6 Fe at 2.60 Å, 2 Co at 2.71 Å, 6 Sn at 2.98 Å
   Sn (0.333, 0.667, 0.685): 5 Fe at 2.58–2.83 Å, 6 Co at 2.65–2.98 Å, 3 Sn at 3.17 Å
C) P6_3/mmc, 42.6 Å³ per formula unit, relative energy 0 meV/atom; a = 4.336 Å, c = 5.232 Å
   Fe (0.000, 0.000, 0.500): 2 Fe at 2.62 Å, 6 Sn at 2.82 Å, 6 Co at 2.82 Å
   Co (0.667, 0.333, 0.250): 5 Sn at 2.50–2.62 Å, 6 Fe at 2.82 Å
   Sn (0.667, 0.333, 0.750): 5 Co at 2.50–2.62 Å, 6 Fe at 2.82 Å

Polymorphs of FeCu3Tl2Te4

1) P-4m2, 246.0 Å³ per formula unit, relative energy 20 meV/atom
   Tl: 4 Te at 3.37 Å
   Fe: 4 Te at 2.62 Å, 4 Cu at 2.87 Å
   Cu: 4 Te at 2.64 Å, 4 Cu at 2.87 Å
   Cu: 4 Te at 2.62 Å, 4 Fe at 2.87 Å
   Cu: 4 Te at 2.64 Å, 4 Cu at 2.87 Å
   Te: 2 Fe at 2.62 Å, 2 Cu at 2.62 Å
   Te: 4 Cu at 2.64 Å, 4 Tl at 3.37 Å

2) C222, 245.8 Å³ per formula unit, relative energy 0 meV/atom
   Tl: 4 Te at 3.50 Å
   Fe: 4 Te at 2.61 Å, 4 Cu at 2.89 Å
   Cu: 4 Te at 2.65 Å, 4 Cu at 2.89 Å
   Cu: 4 Te at 2.63 Å, 2 Cu at 2.89 Å, 2 Fe at 2.89 Å
   Cu: 4 Te at 2.63 Å, 2 Fe at 2.89 Å, 2 Cu at 2.89 Å
   Te: 1 Fe at 2.61 Å, 3 Cu at 2.63–2.65 Å, 2 Tl at 3.50 Å